Polymorphs of Cs2CuF6 (calculated, machine-learned potential, ±1.4 kcal/mol)

1) Fmmm, 171.8 Å³ per formula unit, relative energy 0.0 kcal/mol
   Cs: 12 F at 3.08–3.18 Å
   Cu: 6 F at 1.77–1.90 Å
   F: 1 Cu at 1.78 Å, 4 Cs at 3.18 Å
   F: 1 Cu at 1.77 Å, 4 Cs at 3.18 Å
   F: 1 Cu at 1.90 Å, 4 Cs at 3.08 Å

2) I4/mmm, 171.9 Å³ per formula unit, relative energy 0.0 kcal/mol
   Cs: 12 F at 3.08–3.18 Å
   Cu: 6 F at 1.78–1.90 Å
   F: 1 Cu at 1.78 Å, 4 Cs at 3.18 Å
   F: 1 Cu at 1.90 Å, 4 Cs at 3.08 Å

* * *

Polymorphs of Cs2Hg3I8O (±9 kJ/mol)

1) Cm, 569.2 Å³ per formula unit, energy above the lowest 0.0 kJ/mol; a = 7.340 Å, b = 21.328 Å, c = 7.821 Å, β = 111.6 °
   Cs: 1 O at 2.85 Å, 8 I at 3.86–4.54 Å
   Hg: 4 I at 2.67–2.89 Å
   I: 0 to 1 O at 1.90 Å, 1 to 2 Hg at 2.67–2.89 Å, 0 to 3 Cs at 3.86–4.54 Å
   O: 1 I at 1.90 Å, 2 Cs at 2.85 Å
2) Cm, 565.5 Å³ per formula unit, energy above the lowest 0.5 kJ/mol; a = 7.465 Å, b = 21.335 Å, c = 7.623 Å, β = 111.3 °
   Cs: 1 O at 2.86 Å, 8 I at 3.89–4.46 Å
   Hg: 3 to 4 I at 2.68–2.87 Å
   I: 0 to 2 Hg at 2.68–2.87 Å, 0 to 3 Cs at 3.89–4.46 Å, 0 to 1 O at 1.91 Å
   O: 1 I at 1.91 Å, 2 Cs at 2.86 Å